# Crystal structures (calculated, from a machine-learned potential, ±0.03 eV per atom)

### NaCaSb2O7
Space group Imma (No. 74), 44 atoms in the conventional cell
Cell: a = 7.212 Å, b = 7.293 Å, c = 10.350 Å
Na ×4; neighbours 8 O at 2.20–2.60 Å
Ca ×4; neighbours 8 O at 2.25–2.57 Å
Sb ×4; neighbours 6 O at 1.96–1.98 Å
Sb ×4; neighbours 6 O at 1.96 Å
O ×4; neighbours 2 Na at 2.20 Å, 2 Ca at 2.25 Å
O ×16; neighbours 2 Sb at 1.97 Å, 1 Ca at 2.52 Å, 1 Na at 2.60 Å
O ×4; neighbours 2 Sb at 1.96 Å, 2 Na at 2.60 Å
O ×4; neighbours 2 Sb at 1.96 Å, 2 Ca at 2.57 Å
Volume 136.1 Å³ per formula unit, formation energy -21.62 eV per formula unit

---

### NaCaSnSbO6
Space group F-43m (No. 216), 40 atoms in the conventional cell
Cell: a = 7.876 Å
Na ×4; neighbours 12 O at 2.78 Å
Ca ×4; neighbours 12 O at 2.78 Å
Sn ×4; neighbours 6 O at 2.00 Å
Sb ×4; neighbours 6 O at 1.94 Å
O ×24; neighbours 1 Sb at 1.94 Å, 1 Sn at 2.00 Å, 2 Na at 2.78 Å, 2 Ca at 2.78 Å
Volume 122.1 Å³ per formula unit, formation energy -21.23 eV per formula unit

---

### NaCa9Zn9ScSi20O60
Space group C2 (No. 5), 200 atoms in the conventional cell
Cell: a = 9.772 Å, b = 8.926 Å, c = 25.360 Å, β = 96.00 °
Na ×2; neighbours 8 O at 2.38–2.80 Å
Ca ×4; neighbours 8 O at 2.31–2.74 Å
Ca ×4; neighbours 8 O at 2.32–2.72 Å
Ca ×4; neighbours 8 O at 2.33–2.73 Å
Ca ×4; neighbours 8 O at 2.33–2.72 Å
Ca ×2; neighbours 8 O at 2.33–2.72 Å
Sc ×2; neighbours 6 O at 2.06–2.10 Å
Zn ×4; neighbours 6 O at 2.01–2.24 Å
Zn ×4; neighbours 6 O at 2.07–2.13 Å
Zn ×4; neighbours 6 O at 2.07–2.14 Å
Zn ×4; neighbours 6 O at 2.06–2.14 Å
Zn ×2; neighbours 6 O at 2.06–2.14 Å
Si ×4; neighbours 4 O at 1.58–1.68 Å
Si ×4; neighbours 4 O at 1.58–1.68 Å
Si ×4; neighbours 4 O at 1.59–1.68 Å
Si ×4; neighbours 4 O at 1.58–1.68 Å
Si ×4; neighbours 4 O at 1.59–1.68 Å
Si ×4; neighbours 4 O at 1.59–1.68 Å
Si ×4; neighbours 4 O at 1.58–1.68 Å
Si ×4; neighbours 4 O at 1.59–1.68 Å
Si ×4; neighbours 4 O at 1.58–1.68 Å
Si ×4; neighbours 4 O at 1.60–1.67 Å
O ×4; neighbours 2 Si at 1.65–1.68 Å, 1 Na at 2.63 Å, 1 Ca at 2.74 Å
O ×4; neighbours 1 Si at 1.58 Å, 1 Zn at 2.02 Å, 1 Na at 2.38 Å
O ×4; neighbours 1 Si at 1.61 Å, 2 Zn at 2.07–2.18 Å, 1 Ca at 2.34 Å
O ×4; neighbours 1 Si at 1.61 Å, 1 Sc at 2.08 Å, 1 Zn at 2.24 Å, 1 Ca at 2.40 Å
O ×4; neighbours 1 Si at 1.58 Å, 1 Zn at 2.01 Å, 1 Ca at 2.33 Å
O ×4; neighbours 2 Si at 1.68 Å, 2 Ca at 2.56–2.72 Å
O ×4; neighbours 2 Si at 1.66 Å, 2 Ca at 2.58–2.64 Å
O ×4; neighbours 1 Si at 1.59 Å, 1 Zn at 2.07 Å, 1 Ca at 2.31 Å
O ×4; neighbours 1 Si at 1.60 Å, 2 Zn at 2.07–2.13 Å, 1 Ca at 2.34 Å
O ×4; neighbours 1 Si at 1.60 Å, 2 Zn at 2.08–2.13 Å, 1 Ca at 2.35 Å
O ×4; neighbours 1 Si at 1.58 Å, 1 Zn at 2.07 Å, 1 Ca at 2.33 Å
O ×4; neighbours 2 Si at 1.67–1.68 Å, 2 Ca at 2.57–2.72 Å
O ×4; neighbours 2 Si at 1.66–1.68 Å, 2 Ca at 2.58–2.71 Å
O ×4; neighbours 1 Si at 1.59 Å, 1 Zn at 2.07 Å, 1 Ca at 2.32 Å
O ×4; neighbours 1 Si at 1.60 Å, 2 Zn at 2.07–2.14 Å, 1 Ca at 2.35 Å
O ×4; neighbours 1 Si at 1.60 Å, 2 Zn at 2.08–2.14 Å, 1 Ca at 2.34 Å
O ×4; neighbours 1 Si at 1.59 Å, 1 Zn at 2.07 Å, 1 Ca at 2.33 Å
O ×4; neighbours 2 Si at 1.66–1.68 Å, 2 Ca at 2.58–2.72 Å
O ×4; neighbours 2 Si at 1.66–1.68 Å, 2 Ca at 2.58–2.73 Å
O ×4; neighbours 1 Si at 1.58 Å, 1 Zn at 2.06 Å, 1 Ca at 2.33 Å
O ×4; neighbours 1 Si at 1.60 Å, 2 Zn at 2.07–2.14 Å, 1 Ca at 2.35 Å
O ×4; neighbours 1 Si at 1.60 Å, 2 Zn at 2.07–2.14 Å, 1 Ca at 2.35 Å
O ×4; neighbours 1 Si at 1.59 Å, 1 Zn at 2.06 Å, 1 Ca at 2.33 Å
O ×4; neighbours 2 Si at 1.66–1.68 Å, 2 Ca at 2.58–2.72 Å
O ×4; neighbours 2 Si at 1.66–1.68 Å, 2 Ca at 2.58–2.72 Å
O ×4; neighbours 1 Si at 1.58 Å, 1 Zn at 2.06 Å, 1 Ca at 2.33 Å
O ×4; neighbours 1 Si at 1.60 Å, 2 Zn at 2.07–2.14 Å, 1 Ca at 2.35 Å
O ×4; neighbours 2 Si at 1.65–1.67 Å, 1 Ca at 2.52 Å, 1 Na at 2.80 Å
O ×4; neighbours 1 Si at 1.60 Å, 1 Sc at 2.06 Å, 1 Ca at 2.37 Å
O ×4; neighbours 1 Si at 1.60 Å, 1 Zn at 2.09 Å, 1 Sc at 2.10 Å, 1 Na at 2.39 Å
Volume 1100.0 Å³ per formula unit, formation energy -306.27 eV per formula unit

---

### NaCaZnScSi4O12
Space group P2/c (No. 13), 40 atoms in the conventional cell
Cell: a = 5.273 Å, b = 8.943 Å, c = 9.750 Å, β = 105.33 °
Na ×2; neighbours 8 O at 2.38–2.79 Å
Ca ×2; neighbours 8 O at 2.34–2.74 Å
Sc ×2; neighbours 6 O at 2.02–2.17 Å
Zn ×2; neighbours 6 O at 2.04–2.14 Å
Si ×4; neighbours 4 O at 1.59–1.67 Å
Si ×4; neighbours 4 O at 1.59–1.67 Å
O ×4; neighbours 2 Si at 1.65–1.67 Å, 1 Na at 2.56 Å, 1 Ca at 2.74 Å
O ×4; neighbours 1 Si at 1.59 Å, 1 Zn at 2.04 Å, 1 Ca at 2.34 Å
O ×4; neighbours 1 Si at 1.62 Å, 1 Zn at 2.11 Å, 1 Sc at 2.17 Å, 1 Ca at 2.38 Å
O ×4; neighbours 2 Si at 1.66 Å, 1 Ca at 2.50 Å, 1 Na at 2.79 Å
O ×4; neighbours 1 Si at 1.59 Å, 1 Sc at 2.02 Å, 1 Na at 2.38 Å
O ×4; neighbours 1 Si at 1.60 Å, 1 Sc at 2.08 Å, 1 Zn at 2.14 Å, 1 Na at 2.42 Å
Volume 221.7 Å³ per formula unit, formation energy -63.49 eV per formula unit

---

### NaCaZnScSi4O12
Space group C2 (No. 5), 40 atoms in the conventional cell
Cell: a = 9.786 Å, b = 8.947 Å, c = 5.273 Å, β = 106.04 °
Na ×2; neighbours 8 O at 2.38–2.80 Å
Ca ×2; neighbours 8 O at 2.33–2.73 Å
Sc ×2; neighbours 6 O at 2.03–2.16 Å
Zn ×2; neighbours 6 O at 2.04–2.15 Å
Si ×4; neighbours 4 O at 1.59–1.67 Å
Si ×4; neighbours 4 O at 1.59–1.66 Å
O ×4; neighbours 2 Si at 1.66 Å, 1 Na at 2.55 Å, 1 Ca at 2.73 Å
O ×4; neighbours 2 Si at 1.65–1.67 Å, 1 Ca at 2.50 Å, 1 Na at 2.80 Å
O ×4; neighbours 1 Si at 1.59 Å, 1 Zn at 2.04 Å, 1 Ca at 2.33 Å
O ×4; neighbours 1 Si at 1.59 Å, 1 Sc at 2.03 Å, 1 Na at 2.38 Å
O ×4; neighbours 1 Si at 1.61 Å, 1 Sc at 2.08 Å, 1 Zn at 2.15 Å, 1 Na at 2.42 Å
O ×4; neighbours 1 Si at 1.61 Å, 1 Zn at 2.11 Å, 1 Sc at 2.16 Å, 1 Ca at 2.38 Å
Volume 221.8 Å³ per formula unit, formation energy -63.48 eV per formula unit

---

### Na3CaZnSc3Si8O24
Space group P2/c (No. 13), 80 atoms in the conventional cell
Cell: a = 5.496 Å, b = 17.771 Å, c = 10.100 Å, β = 92.60 °
Na ×2; neighbours 6 O at 2.35–2.60 Å
Na ×2; neighbours 6 O at 2.37–2.61 Å
Na ×2; neighbours 6 O at 2.33–2.59 Å
Ca ×2; neighbours 6 O at 2.27–2.50 Å
Sc ×2; neighbours 6 O at 2.04–2.27 Å
Sc ×2; neighbours 6 O at 2.03–2.23 Å
Sc ×2; neighbours 6 O at 2.03–2.22 Å
Zn ×2; neighbours 6 O at 2.02–2.33 Å
Si ×4; neighbours 4 O at 1.60–1.69 Å
Si ×4; neighbours 4 O at 1.61–1.67 Å
Si ×4; neighbours 4 O at 1.61–1.67 Å
Si ×4; neighbours 4 O at 1.61–1.68 Å
O ×4; neighbours 2 Si at 1.65–1.68 Å, 1 Na at 2.57 Å
O ×4; neighbours 1 Si at 1.61 Å, 1 Zn at 2.02 Å, 1 Ca at 2.44 Å
O ×4; neighbours 1 Si at 1.63 Å, 1 Zn at 2.06 Å, 1 Sc at 2.27 Å, 1 Ca at 2.27 Å
O ×4; neighbours 2 Si at 1.66–1.67 Å, 1 Na at 2.50 Å
O ×4; neighbours 1 Si at 1.60 Å, 1 Sc at 2.05 Å, 1 Na at 2.59 Å
O ×4; neighbours 1 Si at 1.64 Å, 2 Sc at 2.08–2.23 Å, 1 Na at 2.35 Å
O ×4; neighbours 2 Si at 1.65–1.67 Å, 1 Na at 2.50 Å
O ×4; neighbours 1 Si at 1.61 Å, 1 Sc at 2.03 Å, 1 Na at 2.61 Å
O ×4; neighbours 2 Si at 1.68 Å, 1 Ca at 2.50 Å
O ×4; neighbours 1 Si at 1.64 Å, 2 Sc at 2.08–2.22 Å, 1 Na at 2.37 Å
O ×4; neighbours 1 Si at 1.61 Å, 1 Sc at 2.03 Å, 1 Na at 2.60 Å
O ×4; neighbours 1 Si at 1.61 Å, 1 Sc at 2.04 Å, 1 Na at 2.33 Å, 1 Zn at 2.33 Å
Volume 492.7 Å³ per formula unit, formation energy -119.40 eV per formula unit

---

### NaCa2Zn2ScSi6O18
Space group C2/c (No. 15), 120 atoms in the conventional cell
Cell: a = 9.778 Å, b = 26.811 Å, c = 5.260 Å, β = 105.93 °
Na ×4; neighbours 8 O at 2.37–2.78 Å
Ca ×4; neighbours 8 O at 2.34–2.75 Å
Ca ×4; neighbours 8 O at 2.33–2.72 Å
Sc ×4; neighbours 6 O at 2.02–2.17 Å
Zn ×4; neighbours 6 O at 2.05–2.13 Å
Zn ×4; neighbours 6 O at 2.06–2.15 Å
Si ×8; neighbours 4 O at 1.59–1.69 Å
Si ×8; neighbours 4 O at 1.59–1.67 Å
Si ×8; neighbours 4 O at 1.59–1.66 Å
O ×8; neighbours 2 Si at 1.67–1.69 Å, 2 Ca at 2.56–2.72 Å
O ×8; neighbours 1 Si at 1.59 Å, 1 Zn at 2.05 Å, 1 Ca at 2.33 Å
O ×8; neighbours 1 Si at 1.60 Å, 2 Zn at 2.07–2.15 Å, 1 Ca at 2.34 Å
O ×8; neighbours 2 Si at 1.65 Å, 1 Na at 2.56 Å, 1 Ca at 2.75 Å
O ×8; neighbours 1 Si at 1.59 Å, 1 Zn at 2.06 Å, 1 Ca at 2.34 Å
O ×8; neighbours 1 Si at 1.62 Å, 1 Zn at 2.11 Å, 1 Sc at 2.17 Å, 1 Ca at 2.38 Å
O ×8; neighbours 2 Si at 1.66 Å, 1 Ca at 2.51 Å, 1 Na at 2.78 Å
O ×8; neighbours 1 Si at 1.59 Å, 1 Sc at 2.02 Å, 1 Na at 2.37 Å
O ×8; neighbours 1 Si at 1.60 Å, 1 Sc at 2.08 Å, 1 Zn at 2.13 Å, 1 Na at 2.43 Å
Volume 331.5 Å³ per formula unit, formation energy -93.86 eV per formula unit

---

### NaCa5Zn5ScSi12O36
Space group C2 (No. 5), 120 atoms in the conventional cell
Cell: a = 9.776 Å, b = 8.929 Å, c = 15.749 Å, β = 105.84 °
Na ×2; neighbours 8 O at 2.38–2.81 Å
Ca ×4; neighbours 8 O at 2.31–2.75 Å
Ca ×4; neighbours 8 O at 2.32–2.73 Å
Ca ×2; neighbours 8 O at 2.33–2.74 Å
Sc ×2; neighbours 6 O at 2.06–2.10 Å
Zn ×4; neighbours 6 O at 2.01–2.24 Å
Zn ×4; neighbours 6 O at 2.07–2.13 Å
Zn ×2; neighbours 6 O at 2.07–2.14 Å
Si ×4; neighbours 4 O at 1.58–1.68 Å
Si ×4; neighbours 4 O at 1.58–1.68 Å
Si ×4; neighbours 4 O at 1.59–1.68 Å
Si ×4; neighbours 4 O at 1.58–1.68 Å
Si ×4; neighbours 4 O at 1.59–1.68 Å
Si ×4; neighbours 4 O at 1.60–1.67 Å
O ×4; neighbours 2 Si at 1.65–1.68 Å, 1 Na at 2.62 Å, 1 Ca at 2.75 Å
O ×4; neighbours 1 Si at 1.58 Å, 1 Zn at 2.02 Å, 1 Na at 2.38 Å
O ×4; neighbours 1 Si at 1.61 Å, 2 Zn at 2.07–2.18 Å, 1 Ca at 2.34 Å
O ×4; neighbours 1 Si at 1.61 Å, 1 Sc at 2.08 Å, 1 Zn at 2.24 Å, 1 Ca at 2.40 Å
O ×4; neighbours 1 Si at 1.58 Å, 1 Zn at 2.01 Å, 1 Ca at 2.33 Å
O ×4; neighbours 2 Si at 1.68 Å, 2 Ca at 2.56–2.73 Å
O ×4; neighbours 2 Si at 1.66 Å, 2 Ca at 2.58–2.65 Å
O ×4; neighbours 1 Si at 1.59 Å, 1 Zn at 2.08 Å, 1 Ca at 2.31 Å
O ×4; neighbours 1 Si at 1.60 Å, 2 Zn at 2.07–2.13 Å, 1 Ca at 2.34 Å
O ×4; neighbours 1 Si at 1.60 Å, 2 Zn at 2.08–2.13 Å, 1 Ca at 2.35 Å
O ×4; neighbours 1 Si at 1.58 Å, 1 Zn at 2.07 Å, 1 Ca at 2.33 Å
O ×4; neighbours 2 Si at 1.67–1.68 Å, 2 Ca at 2.56–2.74 Å
O ×4; neighbours 2 Si at 1.66–1.68 Å, 2 Ca at 2.58–2.72 Å
O ×4; neighbours 1 Si at 1.59 Å, 1 Zn at 2.07 Å, 1 Ca at 2.32 Å
O ×4; neighbours 1 Si at 1.60 Å, 2 Zn at 2.08–2.14 Å, 1 Ca at 2.34 Å
O ×4; neighbours 2 Si at 1.65–1.67 Å, 1 Ca at 2.51 Å, 1 Na at 2.81 Å
O ×4; neighbours 1 Si at 1.60 Å, 1 Sc at 2.06 Å, 1 Ca at 2.37 Å
O ×4; neighbours 1 Si at 1.60 Å, 1 Zn at 2.09 Å, 1 Sc at 2.10 Å, 1 Na at 2.39 Å
Volume 661.3 Å³ per formula unit, formation energy -184.77 eV per formula unit